Crystal structures (calculated, machine-learned potential, ±0.7 kcal/mol per atom)

### KPF6
Space group R-3m (No. 166), 24 atoms in the conventional cell
Cell: a = 5.128 Å, c = 14.016 Å
K ×3 at 0.0000 0.0000 0.5000; neighbours 12 F at 2.93 Å
P ×3 at 0.3333 0.6667 0.6667; neighbours 6 F at 1.60 Å
F ×18 at 0.4807 0.9614 0.6005; neighbours 1 P at 1.60 Å, 2 K at 2.93 Å
Volume 106.4 Å³ per formula unit, formation energy -557 kcal/mol

### KPF6
Space group Pa-3 (No. 205), 32 atoms in the conventional cell
Cell: a = 7.515 Å
K ×4 at 0.0000 0.0000 0.0000; neighbours 12 F at 2.81–3.08 Å
P ×4 at 0.5000 0.5000 0.5000; neighbours 6 F at 1.60 Å
F ×24 at 0.1280 0.6559 0.0701; neighbours 1 P at 1.60 Å, 2 K at 2.81–3.08 Å
Volume 106.1 Å³ per formula unit, formation energy -557 kcal/mol

### K3PF6
Space group Cm (No. 8), 20 atoms in the conventional cell
Cell: a = 8.576 Å, b = 10.299 Å, c = 6.694 Å, β = 106.03 °
K ×2 at 0.4424 0.5000 0.5201; neighbours 6 F at 2.48–3.19 Å
K ×4 at 0.2310 0.2891 0.9432; neighbours 6 F at 2.48–3.19 Å
P ×2 at 0.5269 0.5000 0.0266; neighbours 3 F at 1.61 Å
F ×4 at 0.9641 0.1887 0.7756; neighbours 3 K at 2.48–2.56 Å
F ×4 at 0.0834 0.8865 0.1967; neighbours 1 P at 1.61 Å, 3 K at 2.99–3.19 Å
F ×2 at 0.2751 0.5000 0.1529; neighbours 3 K at 2.48–2.56 Å
F ×2 at 0.6973 0.5000 0.9695; neighbours 1 P at 1.61 Å, 3 K at 3.00–3.19 Å
Volume 284.2 Å³ per formula unit, formation energy -603 kcal/mol

### K3PdF6
Space group I4/mmm (No. 139), 20 atoms in the conventional cell
Cell: a = 6.154 Å, c = 9.171 Å
K ×4 at 0.5000 0.0000 0.2500; neighbours 12 F at 3.08–3.17 Å
K ×2 at 0.0000 0.0000 0.5000; neighbours 6 F at 2.42–2.44 Å
Pd ×2 at 0.5000 0.5000 0.5000; neighbours 6 F at 1.93–2.14 Å
F ×8 at 0.2782 0.7218 0.5000; neighbours 1 Pd at 1.93 Å, 5 K at 2.42–3.17 Å
F ×4 at 0.5000 0.5000 0.2664; neighbours 1 Pd at 2.14 Å, 5 K at 2.44–3.08 Å
Volume 173.7 Å³ per formula unit, formation energy -541 kcal/mol
Same arrangement of atoms: Cs3PdF6, K3RuF6, Rb3RuF6, K3MnF6

### KPd2F5
Space group Pnma (No. 62), 32 atoms in the conventional cell
Cell: a = 6.102 Å, b = 7.421 Å, c = 10.560 Å
K ×4 at 0.5132 0.7500 0.3638; neighbours 11 F at 2.72–3.36 Å
Pd ×4 at 0.0000 0.5000 0.5000; neighbours 6 F at 2.14–2.16 Å
Pd ×4 at 0.6871 0.7500 0.7096; neighbours 4 F at 1.95 Å
F ×8 at 0.1994 0.5564 0.6645; neighbours 2 Pd at 1.96–2.16 Å, 2 K at 2.89–3.36 Å
F ×8 at 0.3186 0.4321 0.4236; neighbours 2 Pd at 1.95–2.16 Å, 2 K at 2.72–2.81 Å
F ×4 at 0.5511 0.7500 0.0972; neighbours 2 Pd at 2.14 Å, 3 K at 2.82–3.31 Å
Volume 119.5 Å³ per formula unit, formation energy -322 kcal/mol

### K2PdF6
Space group P-3m1 (No. 164), 9 atoms in the conventional cell
Cell: a = 5.658 Å, c = 4.576 Å
K ×2 at 0.3333 0.6667 0.7149; neighbours 12 F at 2.79–2.88 Å
Pd ×1 at 0.0000 0.0000 0.0000; neighbours 6 F at 1.90 Å
F ×6 at 0.8379 0.1621 0.7733; neighbours 1 Pd at 1.90 Å, 4 K at 2.79–2.88 Å
Volume 126.9 Å³ per formula unit, formation energy -459 kcal/mol
Same arrangement of atoms: K2GeF6, K2TiF6, Rb2HfF6, K2ReF6